Crystal structure (computed, machine-learned potential, ±5 kJ/mol per atom)

### HgH10C3NI3
Space group P2_1/c (No. 14), 72 atoms in the conventional cell
Cell: a = 8.843 Å, b = 15.366 Å, c = 8.556 Å, β = 90.64 °
Hg ×4 at 0.7506 0.7846 0.3072; neighbours 4 I at 2.70–2.96 Å
H ×4 at 0.5665 0.3994 0.3950; neighbours 1 C at 1.09 Å
H ×4 at 0.6498 0.4977 0.4671; neighbours 1 C at 1.09 Å
H ×4 at 0.2428 0.8995 0.0354; neighbours 1 C at 1.09 Å
H ×4 at 0.9005 0.9742 0.6363; neighbours 1 C at 1.09 Å
H ×4 at 0.3544 0.9977 0.3074; neighbours 1 N at 1.03 Å
H ×4 at 0.7873 0.3938 0.0389; neighbours 1 C at 1.09 Å
H ×4 at 0.9551 0.0364 0.8040; neighbours 1 C at 1.09 Å
H ×4 at 0.6270 0.3490 0.1348; neighbours 1 C at 1.09 Å
H ×4 at 0.1456 0.4363 0.6732; neighbours 1 C at 1.09 Å
H ×4 at 0.1879 0.6673 0.7854; neighbours 1 C at 1.09 Å
C ×4 at 0.3301 0.5628 0.5950; neighbours 3 H at 1.09 Å, 1 N at 1.49 Å
C ×4 at 0.7386 0.3774 0.1510; neighbours 3 H at 1.09 Å, 1 N at 1.49 Å
C ×4 at 0.8696 0.5065 0.2539; neighbours 3 H at 1.09 Å, 1 N at 1.49 Å
I ×4 at 0.3022 0.4586 0.1708; neighbours 1 Hg at 2.72 Å
I ×4 at 0.0395 0.2309 0.9582; neighbours 2 Hg at 2.84–2.96 Å
I ×4 at 0.4747 0.3300 0.7505; neighbours 1 Hg at 2.70 Å
N ×4 at 0.7244 0.4580 0.2457; neighbours 1 H at 1.03 Å, 3 C at 1.49 Å
Volume 290.6 Å³ per formula unit, formation energy -462 kJ/mol

* * *

### HgH3CSO3
Space group C2/c (No. 15), 72 atoms in the conventional cell
Cell: a = 14.439 Å, b = 8.502 Å, c = 8.762 Å, β = 124.83 °
Hg ×8; neighbours 4 O at 2.19–2.75 Å, 1 Hg at 2.51 Å
H ×8; neighbours 1 C at 1.09 Å
H ×8; neighbours 1 C at 1.09 Å
H ×8; neighbours 1 C at 1.09 Å
C ×8; neighbours 3 H at 1.09 Å, 1 S at 1.75 Å
S ×8; neighbours 3 O at 1.45–1.51 Å, 1 C at 1.75 Å
O ×8; neighbours 1 S at 1.45 Å, 1 Hg at 2.75 Å
O ×8; neighbours 1 S at 1.45 Å, 1 Hg at 2.70 Å
O ×8; neighbours 1 S at 1.51 Å, 2 Hg at 2.19–2.61 Å
Volume 110.4 Å³ per formula unit, formation energy -649 kJ/mol